Crystal structures of SiGe (calculated, machine-learned potential, ±7 meV/atom)

1) F-43m, 42.1 Å³ per formula unit, relative energy 8 meV/atom
   Si: 4 Ge at 2.39 Å
   Ge: 4 Si at 2.39 Å
2) P6_3mc, 42.1 Å³ per formula unit, relative energy 22 meV/atom
   Si: 4 Ge at 2.39–2.40 Å
   Ge: 4 Si at 2.39–2.40 Å
3) P2_1, 42.1 Å³ per formula unit, relative energy 0 meV/atom
   Si: 1 to 3 Si at 2.34–2.36 Å, 1 to 3 Ge at 2.38–2.40 Å
   Ge: 1 to 3 Si at 2.38–2.40 Å, 1 to 3 Ge at 2.42–2.45 Å

* * *

Relaxed crystal structures (±0.7 kcal/mol per atom)

Na2Si3Ge4S3O24
Space group P1 (No. 1), 108 atoms in the conventional cell
Cell: a = 8.128 Å, b = 8.276 Å, c = 21.759 Å, α = 86.56 °, β = 87.57 °, γ = 60.67 °
Na: neighbours 6 to 8 O at 2.23–3.05 Å
Si: neighbours 4 O at 1.58–1.65 Å
Ge: neighbours 5 to 6 O at 1.71–2.21 Å
S: neighbours 4 O at 1.42–1.51 Å
O: neighbours 0 to 1 Si at 1.58–1.65 Å, 0 to 1 Ge at 1.71–2.21 Å, 0 to 1 S at 1.42–1.51 Å, 0 to 1 Na at 2.23–3.05 Å
Volume 424.5 Å³ per formula unit, formation energy -1730 kcal/mol

Na14Si11Ge8SO48
Space group P1 (No. 1), 246 atoms in the conventional cell
Cell: a = 8.614 Å, b = 14.915 Å, c = 21.190 Å, α = 89.57 °, β = 89.69 °, γ = 89.98 °
Na: neighbours 6 to 8 O at 2.25–2.99 Å
Si: neighbours 4 O at 1.60–1.64 Å
Ge: neighbours 5 to 6 O at 1.76–2.01 Å
S: neighbours 4 O at 1.46 Å
O: neighbours 0 to 1 S at 1.46 Å, 0 to 1 Ge at 1.76–2.01 Å, 1 to 3 Na at 2.25–2.99 Å, 0 to 1 Si at 1.60–1.64 Å
Volume 907.5 Å³ per formula unit, formation energy -4691 kcal/mol

Na2Si5Ge8S7O48
Space group P1 (No. 1), 210 atoms in the conventional cell
Cell: a = 8.166 Å, b = 14.139 Å, c = 21.427 Å, α = 89.41 °, β = 89.89 °, γ = 89.98 °
Na: neighbours 6 to 8 O at 2.27–3.03 Å
Si: neighbours 4 O at 1.58–1.65 Å
Ge: neighbours 4 to 6 O at 1.70–2.23 Å
S: neighbours 4 O at 1.41–1.52 Å
O: neighbours 0 to 1 Si at 1.58–1.65 Å, 0 to 1 Ge at 1.70–2.23 Å, 0 to 1 S at 1.41–1.52 Å, 0 to 1 Na at 2.27–3.03 Å
Volume 824.7 Å³ per formula unit, formation energy -3157 kcal/mol

* * *

Relaxed crystal structures (±0.03 eV/atom)

### Na3YSiGeP2O12
Space group P1 (No. 1), 120 atoms in the conventional cell
Cell: a = 8.756 Å, b = 8.781 Å, c = 22.280 Å, α = 86.33 °, β = 90.00 °, γ = 60.10 °
Na: neighbours 5 to 8 O at 2.19–3.04 Å
Y: neighbours 6 to 7 O at 2.14–2.64 Å
Si: neighbours 4 O at 1.58–1.74 Å
Ge: neighbours 4 to 6 O at 1.73–2.01 Å
P: neighbours 4 O at 1.49–1.60 Å
O: neighbours 0 to 1 P at 1.49–1.60 Å, 0 to 1 Y at 2.14–2.64 Å, 1 to 3 Na at 2.19–3.04 Å, 0 to 1 Si at 1.58–1.74 Å, 0 to 1 Ge at 1.73–2.01 Å
Volume 246.8 Å³ per formula unit, formation energy -2.698 eV/atom

### Na6ZnSi2Ge3P4O24
Space group P1 (No. 1), 120 atoms in the conventional cell
Cell: a = 8.566 Å, b = 8.575 Å, c = 21.153 Å, α = 89.91 °, β = 89.83 °, γ = 60.08 °
Na: neighbours 6 to 8 O at 2.22–3.04 Å
Zn: neighbours 5 to 6 O at 1.92–2.34 Å
Si: neighbours 4 O at 1.56–1.67 Å
Ge: neighbours 6 O at 1.78–2.15 Å
P: neighbours 4 O at 1.48–1.58 Å
O: neighbours 0 to 1 P at 1.48–1.58 Å, 0 to 1 Zn at 1.92–2.34 Å, 0 to 3 Na at 2.22–3.04 Å, 0 to 1 Ge at 1.78–2.15 Å, 0 to 1 Si at 1.56–1.67 Å
Volume 448.9 Å³ per formula unit, formation energy -2.423 eV/atom

### Na7Zn2SiGe2P5O24
Space group P1 (No. 1), 123 atoms in the conventional cell
Cell: a = 8.673 Å, b = 8.704 Å, c = 21.099 Å, α = 89.23 °, β = 89.56 °, γ = 60.18 °
Na: neighbours 5 to 9 O at 2.15–3.04 Å
Zn: neighbours 5 to 6 O at 1.90–2.31 Å
Si: neighbours 4 O at 1.57–1.69 Å
Ge: neighbours 6 O at 1.82–2.03 Å
P: neighbours 4 O at 1.48–1.60 Å
O: neighbours 0 to 1 P at 1.48–1.60 Å, 0 to 1 Ge at 1.82–2.03 Å, 0 to 4 Na at 2.15–3.04 Å, 0 to 1 Si at 1.57–1.69 Å, 0 to 1 Zn at 1.90–2.31 Å
Volume 460.6 Å³ per formula unit, formation energy -2.389 eV/atom

### Na4ZnSiGeP2O12
Space group Cc (No. 9), 252 atoms in the conventional cell
Cell: a = 15.228 Å, b = 8.757 Å, c = 20.950 Å, β = 90.72 °
Na: neighbours 6 to 8 O at 2.16–3.05 Å
Zn: neighbours 5 to 6 O at 1.89–2.28 Å
Si: neighbours 4 O at 1.57–1.70 Å
Ge: neighbours 6 O at 1.82–2.03 Å
P: neighbours 4 O at 1.49–1.58 Å
O: neighbours 0 to 1 Si at 1.57–1.70 Å, 0 to 1 Zn at 1.89–2.28 Å, 1 to 4 Na at 2.16–3.05 Å, 0 to 1 P at 1.49–1.58 Å, 0 to 1 Ge at 1.82–2.03 Å
Volume 232.8 Å³ per formula unit, formation energy -2.411 eV/atom

### Na8ZnSi4Ge3P2O24
Space group P1 (No. 1), 126 atoms in the conventional cell
Cell: a = 8.700 Å, b = 8.700 Å, c = 21.122 Å, α = 90.02 °, β = 90.14 °, γ = 119.81 °
Na: neighbours 6 to 8 O at 2.25–3.02 Å
Zn: neighbours 5 to 6 O at 1.93–2.30 Å
Si: neighbours 4 O at 1.58–1.65 Å
Ge: neighbours 6 O at 1.78–2.10 Å
P: neighbours 4 O at 1.50–1.58 Å
O: neighbours 0 to 1 P at 1.50–1.58 Å, 0 to 1 Zn at 1.93–2.30 Å, 1 to 3 Na at 2.25–3.02 Å, 0 to 1 Ge at 1.78–2.10 Å, 0 to 1 Si at 1.58–1.65 Å
Volume 462.4 Å³ per formula unit, formation energy -2.478 eV/atom

### Na5ZnSiGe3P5O24
Space group P1 (No. 1), 117 atoms in the conventional cell
Cell: a = 8.470 Å, b = 8.498 Å, c = 21.187 Å, α = 89.98 °, β = 89.89 °, γ = 60.24 °
Na: neighbours 6 to 8 O at 2.19–3.02 Å
Zn: neighbours 5 to 6 O at 1.92–2.29 Å
Si: neighbours 4 O at 1.59–1.65 Å
Ge: neighbours 6 O at 1.78–2.02 Å
P: neighbours 4 O at 1.48–1.58 Å
O: neighbours 0 to 1 P at 1.48–1.58 Å, 0 to 1 Zn at 1.92–2.29 Å, 0 to 3 Na at 2.19–3.02 Å, 0 to 1 Ge at 1.78–2.02 Å, 0 to 1 Si at 1.59–1.65 Å
Volume 441.3 Å³ per formula unit, formation energy -2.389 eV/atom

### Na2ZrSiGeP2O12
Space group P1 (No. 1), 114 atoms in the conventional cell
Cell: a = 8.589 Å, b = 8.632 Å, c = 21.982 Å, α = 89.95 °, β = 89.71 °, γ = 60.22 °
Na: neighbours 6 to 8 O at 2.23–3.05 Å
Zr: neighbours 6 O at 1.94–2.17 Å
Si: neighbours 4 O at 1.59–1.65 Å
Ge: neighbours 6 O at 1.77–2.04 Å
P: neighbours 4 O at 1.51–1.55 Å
O: neighbours 0 to 1 P at 1.51–1.55 Å, 0 to 1 Zr at 1.94–2.17 Å, 0 to 2 Na at 2.23–3.05 Å, 0 to 1 Si at 1.59–1.65 Å, 0 to 1 Ge at 1.77–2.04 Å
Volume 235.8 Å³ per formula unit, formation energy -2.728 eV/atom

### Na3ZrSi2GePO12
Space group P1 (No. 1), 80 atoms in the conventional cell
Cell: a = 8.818 Å, b = 8.987 Å, c = 12.422 Å, α = 88.37 °, β = 90.00 °, γ = 89.99 °
Na: neighbours 5 to 8 O at 2.21–3.05 Å
Zr: neighbours 6 O at 1.94–2.24 Å
Si: neighbours 4 O at 1.59–1.67 Å
Ge: neighbours 5 to 6 O at 1.79–2.00 Å
P: neighbours 4 O at 1.50–1.56 Å
O: neighbours 0 to 1 Si at 1.59–1.67 Å, 0 to 1 Ge at 1.79–2.00 Å, 0 to 3 Na at 2.21–3.05 Å, 0 to 1 Zr at 1.94–2.24 Å, 0 to 1 P at 1.50–1.56 Å
Volume 246.0 Å³ per formula unit, formation energy -2.770 eV/atom

* * *

### Na7Mg2SiGe2P5O24
Space group P1 (No. 1), 123 atoms in the conventional cell
Cell: a = 8.667 Å, b = 8.673 Å, c = 21.103 Å, α = 90.18 °, β = 90.03 °, γ = 119.97 °
Na: neighbours 6 to 10 O at 2.21–3.05 Å
Mg: neighbours 6 O at 1.90–2.24 Å
Si: neighbours 4 O at 1.56–1.69 Å
Ge: neighbours 6 O at 1.82–2.01 Å
P: neighbours 4 O at 1.47–1.59 Å
O: neighbours 0 to 1 P at 1.47–1.59 Å, 0 to 1 Ge at 1.82–2.01 Å, 1 to 3 Na at 2.21–3.05 Å, 0 to 1 Si at 1.56–1.69 Å, 0 to 1 Mg at 1.90–2.24 Å
Volume 458.0 Å³ per formula unit, formation energy -2.546 eV/atom

### Na10Mg6Si3Ge2S9O48
Space group P1 (No. 1), 234 atoms in the conventional cell
Cell: a = 8.714 Å, b = 14.898 Å, c = 21.510 Å, α = 89.28 °, β = 89.75 °, γ = 89.98 °
Na: neighbours 5 to 9 O at 2.17–3.04 Å
Mg: neighbours 5 to 6 O at 1.88–2.31 Å
Si: neighbours 4 O at 1.57–1.71 Å
Ge: neighbours 5 to 6 O at 1.71–2.17 Å
S: neighbours 4 O at 1.43–1.54 Å
O: neighbours 0 to 1 Si at 1.57–1.71 Å, 0 to 2 Mg at 1.88–2.31 Å, 0 to 4 Na at 2.17–3.04 Å, 0 to 1 S at 1.43–1.54 Å, 0 to 1 Ge at 1.71–2.17 Å
Volume 930.7 Å³ per formula unit, formation energy -2.218 eV/atom

### Na4MgSi3Ge3S3O24
Space group P1 (No. 1), 114 atoms in the conventional cell
Cell: a = 8.557 Å, b = 8.610 Å, c = 21.738 Å, α = 83.83 °, β = 86.41 °, γ = 60.35 °
Na: neighbours 5 to 8 O at 2.18–3.01 Å
Mg: neighbours 6 O at 1.92–2.32 Å
Si: neighbours 4 O at 1.55–1.69 Å
Ge: neighbours 4 to 6 O at 1.70–2.18 Å
S: neighbours 4 O at 1.42–1.55 Å
O: neighbours 0 to 1 Si at 1.55–1.69 Å, 0 to 1 Mg at 1.92–2.32 Å, 0 to 4 Na at 2.18–3.01 Å, 0 to 1 S at 1.42–1.55 Å, 0 to 1 Ge at 1.70–2.18 Å
Volume 461.2 Å³ per formula unit, formation energy -2.185 eV/atom

### Na10Mg4Si5Ge4S7O48
Space group P1 (No. 1), 234 atoms in the conventional cell
Cell: a = 8.529 Å, b = 15.458 Å, c = 21.882 Å, α = 87.70 °, β = 87.27 °, γ = 89.80 °
Na: neighbours 5 to 8 O at 2.19–3.02 Å
Mg: neighbours 5 to 6 O at 1.92–2.57 Å
Si: neighbours 4 O at 1.56–1.76 Å
Ge: neighbours 4 to 6 O at 1.71–2.11 Å
S: neighbours 4 O at 1.43–1.59 Å
O: neighbours 0 to 1 Si at 1.56–1.76 Å, 0 to 1 Mg at 1.92–2.57 Å, 0 to 4 Na at 2.19–3.02 Å, 0 to 1 S at 1.43–1.59 Å, 0 to 1 Ge at 1.71–2.11 Å
Volume 959.8 Å³ per formula unit, formation energy -2.210 eV/atom

### Na6Mg6SiGe2S11O48
Space group P1 (No. 1), 222 atoms in the conventional cell
Cell: a = 8.456 Å, b = 14.696 Å, c = 21.673 Å, α = 90.22 °, β = 90.00 °, γ = 90.08 °
Na: neighbours 6 to 9 O at 2.18–3.02 Å
Mg: neighbours 6 O at 1.87–2.23 Å
Si: neighbours 4 O at 1.56–1.69 Å
Ge: neighbours 6 O at 1.72–2.03 Å
S: neighbours 4 O at 1.43–1.54 Å
O: neighbours 0 to 1 S at 1.43–1.54 Å, 0 to 1 Mg at 1.87–2.23 Å, 0 to 3 Na at 2.18–3.02 Å, 0 to 1 Si at 1.56–1.69 Å, 0 to 1 Ge at 1.72–2.03 Å
Volume 897.7 Å³ per formula unit, formation energy -2.089 eV/atom

### Na8Mg3Si3GeS3O24
Space group P1 (No. 1), 126 atoms in the conventional cell
Cell: a = 8.844 Å, b = 8.876 Å, c = 21.445 Å, α = 90.11 °, β = 91.56 °, γ = 119.55 °
Na: neighbours 6 to 9 O at 2.19–3.04 Å
Mg: neighbours 5 to 6 O at 1.89–2.32 Å
Si: neighbours 4 O at 1.58–1.75 Å
Ge: neighbours 5 O at 1.76–2.01 Å
S: neighbours 4 O at 1.45–1.53 Å
O: neighbours 0 to 1 S at 1.45–1.53 Å, 0 to 2 Mg at 1.89–2.32 Å, 1 to 4 Na at 2.19–3.04 Å, 0 to 1 Si at 1.58–1.75 Å, 0 to 1 Ge at 1.76–2.01 Å
Volume 487.9 Å³ per formula unit, formation energy -2.389 eV/atom

### Na6MgSi6Ge7S6O48
Space group P1 (No. 1), 222 atoms in the conventional cell
Cell: a = 8.399 Å, b = 14.613 Å, c = 21.696 Å, α = 89.03 °, β = 87.51 °, γ = 88.84 °
Na: neighbours 6 to 8 O at 2.19–3.03 Å
Mg: neighbours 6 O at 1.93–2.37 Å
Si: neighbours 4 O at 1.55–1.70 Å
Ge: neighbours 4 to 6 O at 1.70–2.18 Å
S: neighbours 4 O at 1.41–1.56 Å
O: neighbours 0 to 1 Si at 1.55–1.70 Å, 0 to 1 Ge at 1.70–2.18 Å, 0 to 1 S at 1.41–1.56 Å, 0 to 3 Na at 2.19–3.03 Å, 0 to 1 Mg at 1.93–2.37 Å
Volume 886.5 Å³ per formula unit, formation energy -2.137 eV/atom

### Na6Mg2Si5Ge6S7O48
Space group P1 (No. 1), 222 atoms in the conventional cell
Cell: a = 8.526 Å, b = 14.321 Å, c = 21.840 Å, α = 92.31 °, β = 90.86 °, γ = 91.14 °
Na: neighbours 5 to 8 O at 2.17–3.05 Å
Mg: neighbours 5 to 6 O at 1.89–2.56 Å
Si: neighbours 4 O at 1.54–1.71 Å
Ge: neighbours 4 to 6 O at 1.69–2.23 Å
S: neighbours 4 O at 1.42–1.57 Å
O: neighbours 0 to 1 S at 1.42–1.57 Å, 0 to 1 Ge at 1.69–2.23 Å, 0 to 1 Si at 1.54–1.71 Å, 0 to 4 Na at 2.17–3.05 Å, 0 to 1 Mg at 1.89–2.56 Å
Volume 887.9 Å³ per formula unit, formation energy -2.095 eV/atom